RbW6O18 polymorphs (computed, ±16 kJ/mol)

1) Pnnm, 354.5 Å³ per formula unit, relative energy 0.0 kJ/mol
   Rb: 14 O at 3.17–3.68 Å
   W: 6 O at 1.80–2.06 Å
   O: 2 W at 1.80–2.06 Å, 0 to 2 Rb at 3.17–3.68 Å
2) P1, 357.2 Å³ per formula unit, relative energy 19.6 kJ/mol
   Rb: 15 O at 3.11–3.76 Å
   W: 6 O at 1.78–2.12 Å
   O: 2 W at 1.78–2.12 Å, 0 to 2 Rb at 3.11–3.76 Å

Re polymorphs (±7 meV/atom)

1) R-3m, 14.6 Å³ per formula unit, energy above the lowest 14 meV/atom
   Re: 12 Re at 2.73–2.76 Å
   Re: 12 Re at 2.73–2.76 Å
2) Im-3m, 14.7 Å³ per formula unit, energy above the lowest 313 meV/atom
   Re: 14 Re at 2.68–3.09 Å
3) P6_3/mmc, 14.6 Å³ per formula unit, energy above the lowest 0 meV/atom
   Re: 12 Re at 2.73–2.76 Å
4) Fm-3m, 14.7 Å³ per formula unit, energy above the lowest 76 meV/atom
   Re: 12 Re at 2.75 Å
5) P6_3/mmc, 14.6 Å³ per formula unit, energy above the lowest 12 meV/atom
   Re: 12 Re at 2.73–2.76 Å
   Re: 12 Re at 2.73–2.76 Å

Re2S2O13 polymorphs

1) Pbcm, 215.3 Å³ per formula unit, relative energy 2 meV/atom; a = 7.147 Å, b = 7.146 Å, c = 16.865 Å
   Re: 6 O at 1.68–2.21 Å
   S: 4 O at 1.41–1.56 Å
   O: 0 to 2 Re at 1.68–2.21 Å, 0 to 1 S at 1.41–1.56 Å

2) Pba2, 237.1 Å³ per formula unit, relative energy 0 meV/atom; a = 8.370 Å, b = 9.589 Å, c = 5.909 Å
   Re: 6 O at 1.68–2.16 Å
   S: 4 O at 1.41–1.54 Å
   O: 0 to 1 S at 1.41–1.54 Å, 0 to 2 Re at 1.68–2.16 Å

Re2Te4Cl22O polymorphs (±19 kJ/mol)

a) P2_1/c, 804.3 Å³ per formula unit, energy above the lowest 0.0 kJ/mol; a = 11.186 Å, b = 9.116 Å, c = 17.796 Å, β = 117.6 °
   Re: 1 O at 1.87 Å, 5 Cl at 2.31–2.40 Å
   Te: 4 Cl at 2.28–2.84 Å
   Cl: 0 to 1 Re at 2.31–2.40 Å, 0 to 1 Te at 2.28–2.84 Å
   O: 2 Re at 1.87 Å
b) P2_1/c, 815.5 Å³ per formula unit, energy above the lowest 17.7 kJ/mol; a = 9.251 Å, b = 10.786 Å, c = 17.508 Å, β = 111.0 °
   Re: 1 O at 1.86 Å, 5 Cl at 2.33–2.42 Å
   Te: 4 Cl at 2.29–2.83 Å
   Cl: 0 to 1 Re at 2.33–2.42 Å, 0 to 1 Te at 2.29–2.83 Å
   O: 2 Re at 1.86 Å